## OsB polymorphs (calculated, ±7 meV/atom)

1) P-6m2, 20.5 Å³ per formula unit, energy above the lowest 0 meV/atom
   B: 6 Os at 2.19 Å
   Os: 6 B at 2.19 Å, 8 Os at 2.87 Å

2) C2/m, 21.7 Å³ per formula unit, energy above the lowest 201 meV/atom
   B: 1 B at 1.77 Å, 5 Os at 2.17–2.22 Å
   Os: 5 B at 2.17–2.22 Å, 7 Os at 2.73–2.84 Å

* * *

## OsC polymorphs

1) P6_3mc, 20.1 Å³ per formula unit, relative energy 86 meV/atom
   Os: 6 C at 2.09–2.25 Å, 8 Os at 2.75–2.90 Å
   C: 6 Os at 2.09–2.25 Å

2) P2_13, 21.4 Å³ per formula unit, relative energy 0 meV/atom
   Os: 4 C at 2.03–2.06 Å, 6 Os at 2.76 Å
   C: 4 Os at 2.03–2.06 Å

3) P-6m2, 20.0 Å³ per formula unit, relative energy 130 meV/atom
   Os: 6 C at 2.17 Å, 8 Os at 2.74–2.90 Å
   C: 6 Os at 2.17 Å

4) Imm2, 23.5 Å³ per formula unit, relative energy 16 meV/atom
   Os: 4 C at 1.96–2.01 Å, 12 Os at 2.91–3.31 Å
   C: 4 Os at 1.96–2.01 Å

5) I4mm, 21.4 Å³ per formula unit, relative energy 3 meV/atom
   Os: 5 C at 2.01–2.11 Å, 12 Os at 2.79–3.38 Å
   C: 5 Os at 2.01–2.11 Å